Relaxed crystal structures (calculated, ±0.03 eV/atom)

CaSnS3
Space group P1 (No. 1), 5 atoms in the conventional cell
Cell: a = 3.859 Å, b = 4.053 Å, c = 7.780 Å, α = 97.55 °, β = 100.14 °, γ = 91.95 °
Ca ×1 at 0.9031 0.3733 0.7392; neighbours 7 S at 2.80–3.07 Å
Sn ×1 at 0.7967 0.8637 0.2106; neighbours 4 S at 2.56–3.04 Å
S ×1 at 0.4217 0.5524 0.4096; neighbours 1 S at 2.11 Å, 2 Sn at 2.69–3.04 Å, 1 Ca at 3.07 Å
S ×1 at 0.4868 0.3489 0.0088; neighbours 2 Sn at 2.56–2.84 Å, 2 Ca at 2.81–2.87 Å
S ×1 at 0.3917 0.8417 0.6518; neighbours 1 S at 2.11 Å, 4 Ca at 2.80–3.00 Å
Volume 118.5 Å³ per formula unit, formation energy -1.023 eV/atom

---

CaSn2S5
Space group Pmmn (No. 59), 16 atoms in the conventional cell, origin choice 2
Cell: a = 3.792 Å, b = 17.334 Å, c = 6.440 Å
Ca ×2 at 0.2500 0.2500 0.4642; neighbours 6 S at 2.81–2.89 Å
Sn ×4 at 0.2500 0.6253 0.0117; neighbours 4 S at 2.31–2.47 Å
S ×4 at 0.2500 0.6390 0.6551; neighbours 1 Sn at 2.31 Å, 2 Ca at 2.81 Å
S ×4 at 0.2500 0.4337 0.8173; neighbours 2 Sn at 2.42 Å
S ×2 at 0.2500 0.7500 0.1981; neighbours 2 Sn at 2.47 Å, 2 Ca at 2.89 Å
Volume 211.7 Å³ per formula unit, formation energy -0.897 eV/atom

---

Ca3Sn2S7
Space group I4/mmm (No. 139), 24 atoms in the conventional cell
Cell: a = 4.901 Å, c = 23.381 Å
Ca ×2 at 0.5000 0.5000 0.0000; neighbours 12 S at 3.22–3.47 Å
Ca ×4 at 0.0000 0.0000 0.3278; neighbours 9 S at 2.71–3.59 Å
Sn ×4 at 0.0000 0.0000 0.1108; neighbours 6 S at 2.36–2.59 Å
S ×2 at 0.0000 0.0000 0.0000; neighbours 2 Sn at 2.59 Å, 4 Ca at 3.47 Å
S ×8 at 0.5000 0.0000 0.0896; neighbours 2 Sn at 2.50 Å, 4 Ca at 3.12–3.22 Å
S ×4 at 0.0000 0.0000 0.2118; neighbours 1 Sn at 2.36 Å, 5 Ca at 2.71–3.59 Å
Volume 280.8 Å³ per formula unit, formation energy -1.096 eV/atom

* * *

Relaxed crystal structure (±0.03 eV per atom)

Na2CaSn3P4S2O24
Space group P1 (No. 1), 108 atoms in the conventional cell
Cell: a = 8.490 Å, b = 8.505 Å, c = 22.605 Å, α = 89.83 °, β = 89.91 °, γ = 60.12 °
Na: neighbours 6 to 7 O at 2.30–2.88 Å
Ca: neighbours 6 O at 2.20–2.38 Å
Sn: neighbours 6 O at 1.96–2.20 Å
P: neighbours 4 O at 1.48–1.56 Å
S: neighbours 4 O at 1.43–1.51 Å
O: neighbours 0 to 1 S at 1.43–1.51 Å, 0 to 1 Sn at 1.96–2.20 Å, 0 to 1 P at 1.48–1.56 Å, 0 to 1 Ca at 2.20–2.38 Å, 0 to 1 Na at 2.30–2.88 Å
Volume 471.7 Å³ per formula unit, formation energy -81.61 eV per formula unit

* * *

Relaxed crystal structure (±0.7 kcal/mol per atom)

CaSnS3
Space group P1 (No. 1), 25 atoms in the conventional cell
Cell: a = 7.035 Å, b = 7.161 Å, c = 14.907 Å, α = 83.84 °, β = 84.03 °, γ = 60.93 °
Ca ×1 at 0.2754 0.7970 0.9667
Ca ×1 at 0.7998 0.5176 0.1233
Ca ×1 at 0.4835 0.2301 0.8699
Ca ×1 at 0.6420 0.7147 0.6284
Ca ×1 at 0.2807 0.3973 0.3934
Sn ×1 at 0.8423 0.0180 0.2713
Sn ×1 at 0.9449 0.1526 0.7269
Sn ×1 at 0.8332 0.5883 0.8743
Sn ×1 at 0.3519 0.0856 0.1682
Sn ×1 at 0.8948 0.1166 0.4965
S ×1 at 0.1083 0.4953 0.9793
S ×1 at 0.5570 0.9447 0.0339
S ×1 at 0.6572 0.4163 0.9725
S ×1 at 0.9440 0.9392 0.8567
S ×1 at 0.5083 0.8650 0.8058
S ×1 at 0.0672 0.4118 0.7412
S ×1 at 0.0708 0.9943 0.1348
S ×1 at 0.6222 0.8426 0.2756
S ×1 at 0.1588 0.4307 0.2165
S ×1 at 0.5795 0.0766 0.5083
S ×1 at 0.1227 0.8642 0.3785
S ×1 at 0.6410 0.3830 0.2886
S ×1 at 0.8895 0.4500 0.4819
S ×1 at 0.5786 0.3711 0.6941
S ×1 at 0.1463 0.8976 0.6132
Volume 130.3 Å³ per formula unit, formation energy -134 kcal/mol

* * *

Crystal structures of CaMgSn (±0.5 kcal/mol)

a) F-43m, 83.8 Å³ per formula unit, energy above the lowest 20.7 kcal/mol
   Ca: 4 Mg at 3.01 Å, 6 Sn at 3.47 Å
   Mg: 4 Ca at 3.01 Å, 4 Sn at 3.01 Å
   Sn: 4 Mg at 3.01 Å, 6 Ca at 3.47 Å

b) Pnma, 79.5 Å³ per formula unit, energy above the lowest 0.0 kcal/mol
   Ca: 5 Sn at 3.25–3.36 Å, 6 Mg at 3.45–3.67 Å, 4 Ca at 3.96–4.08 Å
   Mg: 4 Sn at 2.90–2.99 Å, 2 Mg at 3.43 Å, 6 Ca at 3.45–3.67 Å
   Sn: 4 Mg at 2.90–2.99 Å, 5 Ca at 3.25–3.36 Å